## Crystal structures (computed, ±0.05 eV per atom)

### Na6Ti2Si5Ge2SO24
Space group P1 (No. 1), 120 atoms in the conventional cell
Cell: a = 8.665 Å, b = 8.667 Å, c = 21.431 Å, α = 90.62 °, β = 90.28 °, γ = 119.93 °
Na: neighbours 6 to 8 O at 2.23–3.01 Å
Ti: neighbours 6 O at 1.79–2.26 Å
Si: neighbours 4 O at 1.60–1.64 Å
Ge: neighbours 5 to 6 O at 1.76–2.03 Å
S: neighbours 4 O at 1.44–1.49 Å
O: neighbours 0 to 1 Si at 1.60–1.64 Å, 0 to 1 Ge at 1.76–2.03 Å, 0 to 3 Na at 2.23–3.01 Å, 0 to 1 Ti at 1.79–2.26 Å, 0 to 1 S at 1.44–1.49 Å
Volume 464.9 Å³ per formula unit, formation energy −104.75 eV per formula unit

### Eu2Pt7AlP3
Space group I-4m2 (No. 119), 26 atoms in the conventional cell
Cell: a = 4.044 Å, c = 26.716 Å
Eu ×4 at 0.5000 0.5000 0.1649; neighbours 6 P at 3.04–3.10 Å, 9 Pt at 3.08–3.41 Å, 4 Eu at 4.04 Å
Al ×2 at 0.5000 0.5000 0.0000; neighbours 12 Pt at 2.75–2.86 Å
P ×4 at 0.5000 0.5000 0.3799; neighbours 5 Pt at 2.33–2.43 Å, 4 Eu at 3.10 Å
P ×2 at 0.0000 0.5000 0.2500; neighbours 4 Pt at 2.32 Å, 4 Eu at 3.04 Å
Pt ×4 at 0.5000 0.0000 0.4289; neighbours 2 P at 2.41 Å, 6 Pt at 2.77–2.86 Å, 2 Al at 2.77 Å, 2 Eu at 3.22 Å
Pt ×4 at 0.0000 0.5000 0.4301; neighbours 2 P at 2.43 Å, 6 Pt at 2.75–2.86 Å, 2 Al at 2.75 Å, 2 Eu at 3.25 Å
Pt ×4 at 0.5000 0.5000 0.2925; neighbours 3 P at 2.32–2.33 Å, 5 Eu at 3.08–3.41 Å
Pt ×2 at 0.0000 0.0000 0.0000; neighbours 8 Pt at 2.75–2.77 Å, 4 Al at 2.86 Å
Volume 218.4 Å³ per formula unit, formation energy −11.79 eV per formula unit

### Ba2CuB2O6
Space group Pnma (No. 62), 88 atoms in the conventional cell
Cell: a = 7.966 Å, b = 11.242 Å, c = 13.844 Å
Ba ×8 at 0.8402 0.9799 0.2168; neighbours 9 O at 2.61–3.24 Å
Ba ×4 at 0.0000 0.0000 0.5000; neighbours 10 O at 2.77–3.10 Å
Ba ×4 at 0.1203 0.7500 0.0485; neighbours 8 O at 2.68–2.96 Å
Cu ×4 at 0.3085 0.2500 0.9275; neighbours 4 O at 1.93–2.00 Å
Cu ×4 at 0.9619 0.7500 0.7998; neighbours 4 O at 1.91–1.96 Å
B ×4 at 0.5108 0.7500 0.2075; neighbours 3 O at 1.35–1.39 Å
B ×8 at 0.3680 0.5715 0.5642; neighbours 3 O at 1.36–1.39 Å
B ×4 at 0.9369 0.7500 0.6300; neighbours 3 O at 1.35–1.41 Å
O ×8 at 0.3070 0.6112 0.4759; neighbours 1 B at 1.39 Å, 1 Cu at 1.93 Å, 3 Ba at 2.77–2.96 Å
O ×4 at 0.0664 0.2500 0.4672; neighbours 1 B at 1.35 Å, 3 Ba at 2.74–2.90 Å
O ×8 at 0.4390 0.6460 0.8135; neighbours 1 B at 1.41 Å, 1 Cu at 1.96 Å, 3 Ba at 2.89–3.10 Å
O ×4 at 0.9229 0.7500 0.2090; neighbours 1 B at 1.35 Å, 3 Ba at 2.67–2.72 Å
O ×8 at 0.6996 0.9738 0.3927; neighbours 1 B at 1.36 Å, 4 Ba at 2.68–3.24 Å
O ×8 at 0.4967 0.3693 0.3946; neighbours 1 B at 1.39 Å, 1 Cu at 1.91 Å, 2 Ba at 2.61–2.68 Å
O ×8 at 0.0601 0.6458 0.3385; neighbours 1 B at 1.39 Å, 1 Cu at 2.00 Å, 3 Ba at 2.75–2.81 Å
Volume 155.0 Å³ per formula unit, formation energy −29.75 eV per formula unit